Relaxed crystal structures (computed, machine-learned potential, ±3 kJ/mol per atom)

### Li2Co3FeO8
Space group P6_3mc (No. 186), 28 atoms in the conventional cell
Cell: a = 5.611 Å, c = 9.228 Å
Li ×2 at 0.6667 0.3333 0.3946; neighbours 4 O at 1.89–1.96 Å
Li ×2 at 0.0000 0.0000 0.4977; neighbours 4 O at 1.72–1.85 Å
Fe ×2 at 0.6667 0.3333 0.9944; neighbours 6 O at 1.96–2.08 Å
Co ×6 at 0.8307 0.6614 0.7139; neighbours 6 O at 1.87–1.90 Å
O ×6 at 0.8387 0.6775 0.1044; neighbours 1 Li at 1.85 Å, 2 Co at 1.90 Å, 1 Fe at 1.96 Å
O ×6 at 0.5181 0.4819 0.8314; neighbours 2 Co at 1.87 Å, 1 Li at 1.89 Å, 1 Fe at 2.08 Å
O ×2 at 0.6667 0.3333 0.6075; neighbours 3 Co at 1.87 Å, 1 Li at 1.96 Å
O ×2 at 0.0000 0.0000 0.8110; neighbours 1 Li at 1.72 Å, 3 Co at 1.87 Å
Volume 125.8 Å³ per formula unit, formation energy -2025 kJ/mol
Same arrangement of atoms: Li2Cr3WO8, Li2Co3SnO8, Li2Co3SbO8, Li2Cr3NbO8

### Li6Co9FeO20
Space group P-1 (No. 2), 36 atoms in the conventional cell
Cell: a = 4.827 Å, b = 7.384 Å, c = 9.551 Å, α = 80.69 °, β = 85.58 °, γ = 70.94 °
Li ×2 at 0.3500 0.0503 0.2468; neighbours 6 O at 2.07–2.13 Å
Li ×2 at 0.5546 0.6460 0.2498; neighbours 6 O at 2.08–2.14 Å
Li ×2 at 0.8472 0.5466 0.7501; neighbours 6 O at 2.07–2.15 Å
Fe ×1 at 0.0000 0.0000 0.5000; neighbours 6 O at 1.88 Å
Co ×2 at 0.7015 0.0998 0.0037; neighbours 6 O at 1.86–1.91 Å
Co ×2 at 0.6005 0.7991 0.5000; neighbours 6 O at 1.88–1.90 Å
Co ×2 at 0.9015 0.7005 0.0005; neighbours 6 O at 1.86–1.90 Å
Co ×2 at 0.1989 0.6021 0.5001; neighbours 6 O at 1.87–1.92 Å
Co ×1 at 0.5000 0.5000 0.0000; neighbours 6 O at 1.87–1.90 Å
O ×2 at 0.0365 0.0781 0.1008; neighbours 3 Co at 1.86 Å, 1 Li at 2.07 Å
O ×2 at 0.6715 0.0204 0.3972; neighbours 1 Fe at 1.88 Å, 2 Co at 1.88 Å, 1 Li at 2.13 Å
O ×2 at 0.3794 0.1215 0.8953; neighbours 3 Co at 1.88–1.90 Å, 2 Li at 2.09–2.12 Å
O ×2 at 0.9215 0.7830 0.6072; neighbours 2 Co at 1.88–1.92 Å, 1 Fe at 1.89 Å, 2 Li at 2.10–2.15 Å
O ×2 at 0.2746 0.8253 0.3929; neighbours 2 Co at 1.88–1.92 Å, 1 Fe at 1.89 Å, 2 Li at 2.10–2.14 Å
O ×2 at 0.8715 0.6162 0.3948; neighbours 3 Co at 1.87–1.90 Å, 2 Li at 2.08–2.09 Å
O ×2 at 0.5814 0.7188 0.8938; neighbours 3 Co at 1.87–1.91 Å, 2 Li at 2.09 Å
O ×2 at 0.5333 0.5744 0.6052; neighbours 3 Co at 1.87–1.90 Å, 2 Li at 2.07–2.09 Å
O ×2 at 0.2332 0.6781 0.1047; neighbours 3 Co at 1.87–1.90 Å, 2 Li at 2.09 Å
O ×2 at 0.8291 0.4807 0.1052; neighbours 3 Co at 1.88–1.90 Å, 2 Li at 2.09–2.10 Å
Volume 317.4 Å³ per formula unit, formation energy -5305 kJ/mol

### Li5Co2Fe3P6O24
Space group P1 (No. 1), 40 atoms in the conventional cell
Cell: a = 8.256 Å, b = 8.288 Å, c = 8.468 Å, α = 61.91 °, β = 61.81 °, γ = 63.18 °
Li ×1 at 0.1571 0.1475 0.1907; neighbours 5 O at 1.87–2.47 Å
Li ×1 at 0.2331 0.6497 0.8688; neighbours 5 O at 2.02–2.12 Å
Li ×1 at 0.8052 0.3234 0.1397; neighbours 5 O at 1.92–2.33 Å
Li ×1 at 0.3239 0.1532 0.8408; neighbours 4 O at 1.88–2.17 Å
Li ×1 at 0.1220 0.7895 0.3355; neighbours 4 O at 1.85–2.17 Å
Fe ×1 at 0.6441 0.6482 0.6462; neighbours 6 O at 1.90–2.04 Å
Fe ×1 at 0.8582 0.8597 0.8443; neighbours 6 O at 1.91–2.13 Å
Fe ×1 at 0.3613 0.3464 0.3425; neighbours 6 O at 1.87–2.18 Å
Co ×1 at 0.9944 0.0023 0.0020; neighbours 6 O at 2.04–2.22 Å
Co ×1 at 0.5125 0.5017 0.4906; neighbours 6 O at 2.07–2.28 Å
P ×1 at 0.9487 0.5460 0.2476; neighbours 4 O at 1.50–1.56 Å
P ×1 at 0.5662 0.2437 0.9524; neighbours 4 O at 1.50–1.55 Å
P ×1 at 0.2507 0.9336 0.5371; neighbours 4 O at 1.49–1.57 Å
P ×1 at 0.7371 0.0501 0.4679; neighbours 4 O at 1.51–1.57 Å
P ×1 at 0.4397 0.7475 0.0354; neighbours 4 O at 1.51–1.56 Å
P ×1 at 0.0515 0.4650 0.7417; neighbours 4 O at 1.51–1.56 Å
O ×1 at 0.5503 0.3114 0.1012; neighbours 1 P at 1.54 Å, 1 Fe at 1.96 Å, 1 Li at 2.33 Å
O ×1 at 0.3243 0.1049 0.4510; neighbours 1 P at 1.52 Å, 1 Fe at 1.87 Å
O ×1 at 0.1146 0.4996 0.3118; neighbours 1 P at 1.53 Å, 1 Fe at 1.92 Å
O ×1 at 0.9656 0.7326 0.0740; neighbours 1 P at 1.56 Å, 1 Co at 2.12 Å, 1 Li at 2.12 Å, 1 Fe at 2.13 Å
O ×1 at 0.9633 0.3879 0.1972; neighbours 1 P at 1.50 Å, 2 Li at 1.92 Å
O ×1 at 0.7498 0.5927 0.3989; neighbours 1 P at 1.55 Å, 1 Fe at 2.04 Å, 1 Co at 2.09 Å
O ×1 at 0.7516 0.0716 0.9473; neighbours 1 P at 1.55 Å, 1 Fe at 1.99 Å, 1 Co at 2.04 Å
O ×1 at 0.5975 0.3950 0.7511; neighbours 1 P at 1.55 Å, 1 Fe at 2.00 Å, 1 Co at 2.28 Å
O ×1 at 0.8126 0.0303 0.6101; neighbours 1 P at 1.52 Å, 1 Fe at 1.91 Å
O ×1 at 0.4036 0.7335 0.5814; neighbours 1 P at 1.57 Å, 1 Fe at 2.03 Å, 1 Co at 2.07 Å, 1 Li at 2.11 Å
O ×1 at 0.8921 0.0246 0.2803; neighbours 1 P at 1.54 Å, 3 Li at 2.06–2.47 Å, 1 Co at 2.17 Å
O ×1 at 0.6227 0.7959 0.9689; neighbours 1 P at 1.51 Å, 1 Fe at 1.91 Å
O ×1 at 0.3906 0.1948 0.9991; neighbours 1 P at 1.50 Å, 2 Li at 1.88–1.91 Å
O ×1 at 0.1040 0.9367 0.7376; neighbours 1 P at 1.56 Å, 1 Fe at 2.06 Å, 1 Li at 2.09 Å, 1 Co at 2.22 Å
O ×1 at 0.6046 0.2617 0.4147; neighbours 1 P at 1.57 Å, 1 Co at 2.08 Å, 1 Fe at 2.09 Å, 1 Li at 2.10 Å
O ×1 at 0.1780 0.9323 0.4069; neighbours 1 P at 1.49 Å, 2 Li at 1.85–1.87 Å
O ×1 at 0.4117 0.6071 0.2429; neighbours 1 P at 1.56 Å, 1 Fe at 2.08 Å, 1 Li at 2.17 Å, 1 Co at 2.26 Å
O ×1 at 0.2566 0.9212 0.0409; neighbours 1 P at 1.55 Å, 3 Li at 1.97–2.38 Å, 1 Co at 2.10 Å
O ×1 at 0.2604 0.4047 0.6048; neighbours 1 P at 1.56 Å, 1 Li at 2.17 Å, 1 Fe at 2.18 Å, 1 Co at 2.19 Å
O ×1 at 0.0471 0.6103 0.8073; neighbours 1 P at 1.53 Å, 1 Fe at 2.01 Å, 1 Li at 2.03 Å
O ×1 at 0.0189 0.2799 0.9045; neighbours 1 P at 1.54 Å, 2 Li at 2.00–2.14 Å, 1 Co at 2.12 Å
O ×1 at 0.9023 0.5633 0.6441; neighbours 1 P at 1.51 Å, 1 Fe at 1.91 Å
O ×1 at 0.6199 0.9126 0.5620; neighbours 1 P at 1.51 Å, 1 Fe at 1.90 Å
O ×1 at 0.4520 0.6647 0.9020; neighbours 1 P at 1.52 Å, 1 Fe at 2.02 Å, 1 Li at 2.02 Å
Volume 430.6 Å³ per formula unit, formation energy -8876 kJ/mol

### Li9Co12FeP12O48
Space group P1 (No. 1), 82 atoms in the conventional cell
Cell: a = 6.373 Å, b = 10.806 Å, c = 14.604 Å, α = 72.19 °, β = 82.20 °, γ = 88.43 °
Li: neighbours 4 to 5 O at 1.88–2.49 Å
Fe: neighbours 4 O at 1.71–1.96 Å, 2 P at 2.27–2.32 Å
Co: neighbours 3 to 5 O at 1.69–2.33 Å, 0 to 1 P at 2.20–2.26 Å, 0 to 1 Co at 2.55 Å
P: neighbours 3 to 5 O at 1.50–1.77 Å, 0 to 1 Co at 2.20–2.26 Å, 0 to 1 P at 2.49–2.53 Å, 0 to 1 Fe at 2.27–2.32 Å
O: neighbours 0 to 2 P at 1.50–1.77 Å, 0 to 3 Co at 1.69–2.33 Å, 0 to 3 Li at 1.88–2.49 Å, 0 to 1 Fe at 1.71–1.96 Å, 0 to 1 O at 1.45 Å
Volume 948.5 Å³ per formula unit, formation energy -14203 kJ/mol

### Li6Co3FeP6O24
Space group P1 (No. 1), 40 atoms in the conventional cell
Cell: a = 8.178 Å, b = 8.211 Å, c = 8.817 Å, α = 62.90 °, β = 63.22 °, γ = 60.39 °
Li ×1 at 0.0708 0.7417 0.8702; neighbours 4 O at 1.92–2.06 Å
Li ×1 at 0.3173 0.0833 0.8614; neighbours 4 O at 1.90–2.06 Å
Li ×1 at 0.7421 0.4469 0.6400; neighbours 4 O at 1.95–2.32 Å
Li ×1 at 0.6620 0.9409 0.1347; neighbours 4 O at 1.89–2.03 Å
Li ×1 at 0.9063 0.2808 0.1280; neighbours 4 O at 1.93–2.05 Å
Li ×1 at 0.2379 0.5704 0.3632; neighbours 4 O at 1.97–2.26 Å
Fe ×1 at 0.8381 0.8684 0.4354; neighbours 6 O at 1.90–2.05 Å
Co ×1 at 0.1369 0.1538 0.5634; neighbours 6 O at 1.84–2.03 Å
Co ×1 at 0.3410 0.3568 0.9581; neighbours 6 O at 1.93–2.09 Å
Co ×1 at 0.6377 0.6655 0.0412; neighbours 6 O at 1.93–2.07 Å
P ×1 at 0.4534 0.7559 0.7479; neighbours 4 O at 1.52–1.55 Å
P ×1 at 0.7366 0.0515 0.7537; neighbours 4 O at 1.51–1.56 Å
P ×1 at 0.0306 0.4669 0.7534; neighbours 4 O at 1.52–1.54 Å
P ×1 at 0.9472 0.5540 0.2454; neighbours 4 O at 1.52–1.54 Å
P ×1 at 0.2415 0.9718 0.2472; neighbours 4 O at 1.52–1.55 Å
P ×1 at 0.5231 0.2676 0.2524; neighbours 4 O at 1.52–1.55 Å
O ×1 at 0.5009 0.2121 0.1188; neighbours 1 P at 1.55 Å, 1 Li at 1.92 Å, 1 Co at 1.93 Å
O ×1 at 0.1456 0.5384 0.0989; neighbours 1 P at 1.54 Å, 1 Co at 1.97 Å, 1 Li at 2.06 Å
O ×1 at 0.2449 0.8859 0.7329; neighbours 1 P at 1.53 Å, 1 Li at 1.92 Å, 1 Co at 2.03 Å
O ×1 at 0.1920 0.1618 0.0911; neighbours 1 P at 1.55 Å, 2 Li at 1.97–2.06 Å, 1 Co at 2.09 Å
O ×1 at 0.4844 0.5379 0.8091; neighbours 1 P at 1.53 Å, 1 Li at 1.96 Å, 1 Co at 1.97 Å
O ×1 at 0.6106 0.7864 0.5701; neighbours 1 P at 1.52 Å, 1 Fe at 1.96 Å, 1 Li at 2.32 Å
O ×1 at 0.8610 0.1615 0.7197; neighbours 1 P at 1.53 Å, 1 Li at 1.95 Å, 1 Co at 2.03 Å
O ×1 at 0.5179 0.1780 0.8090; neighbours 1 P at 1.54 Å, 1 Li at 1.94 Å, 1 Co at 1.98 Å
O ×1 at 0.1631 0.5042 0.8042; neighbours 1 P at 1.54 Å, 1 Li at 1.97 Å, 1 Co at 1.99 Å
O ×1 at 0.9718 0.4104 0.4261; neighbours 1 P at 1.52 Å, 1 Li at 1.99 Å, 1 Co at 2.02 Å
O ×1 at 0.8544 0.7637 0.2563; neighbours 1 P at 1.53 Å, 1 Li at 1.89 Å, 1 Fe at 2.05 Å
O ×1 at 0.1921 0.0262 0.4109; neighbours 1 P at 1.53 Å, 1 Co at 1.84 Å
O ×1 at 0.7842 0.0018 0.5900; neighbours 1 P at 1.51 Å, 1 Fe at 1.90 Å
O ×1 at 0.1238 0.2579 0.7394; neighbours 1 P at 1.54 Å, 1 Li at 1.90 Å, 1 Co at 2.03 Å
O ×1 at 0.0040 0.6125 0.5739; neighbours 1 P at 1.52 Å, 1 Li at 1.99 Å, 1 Fe at 2.02 Å
O ×1 at 0.8156 0.5157 0.1942; neighbours 1 P at 1.54 Å, 1 Li at 1.96 Å, 1 Co at 1.98 Å
O ×1 at 0.4592 0.8447 0.1951; neighbours 1 P at 1.53 Å, 1 Li at 1.94 Å, 1 Co at 2.01 Å
O ×1 at 0.1160 0.8609 0.2861; neighbours 1 P at 1.52 Å, 1 Li at 1.98 Å, 1 Fe at 2.03 Å
O ×1 at 0.3666 0.2396 0.4300; neighbours 1 P at 1.52 Å, 1 Co at 1.99 Å, 1 Li at 2.26 Å
O ×1 at 0.4946 0.4852 0.1895; neighbours 1 P at 1.54 Å, 1 Co at 1.96 Å, 1 Li at 1.97 Å
O ×1 at 0.7847 0.8599 0.9102; neighbours 1 P at 1.56 Å, 2 Li at 1.97–2.03 Å, 1 Co at 2.07 Å
O ×1 at 0.7324 0.1360 0.2667; neighbours 1 P at 1.53 Å, 1 Li at 1.93 Å, 1 Fe at 2.02 Å
O ×1 at 0.8329 0.4814 0.9002; neighbours 1 P at 1.54 Å, 1 Co at 1.98 Å, 1 Li at 2.05 Å
O ×1 at 0.4759 0.8106 0.8819; neighbours 1 P at 1.55 Å, 1 Li at 1.92 Å, 1 Co at 1.93 Å
Volume 438.4 Å³ per formula unit, formation energy -8763 kJ/mol

### Li4Co3Fe2Sb3O16
Space group P1 (No. 1), 28 atoms in the conventional cell
Cell: a = 5.946 Å, b = 5.967 Å, c = 9.508 Å, α = 90.56 °, β = 90.73 °, γ = 119.24 °
Li ×1 at 0.3396 0.6617 0.8817; neighbours 4 O at 1.92–2.08 Å
Li ×1 at 0.9510 0.9782 0.9859; neighbours 4 O at 1.73–2.13 Å
Li ×1 at 0.9811 0.9980 0.5046; neighbours 4 O at 1.77–1.95 Å
Li ×1 at 0.6512 0.3215 0.4024; neighbours 4 O at 1.94–2.04 Å
Fe ×1 at 0.3557 0.6870 0.5080; neighbours 6 O at 1.86–2.38 Å
Fe ×1 at 0.7150 0.3541 0.9734; neighbours 6 O at 1.90–2.46 Å
Co ×1 at 0.6565 0.8259 0.2164; neighbours 6 O at 2.05–2.11 Å
Co ×1 at 0.8400 0.6666 0.7114; neighbours 6 O at 2.05–2.15 Å
Co ×1 at 0.8381 0.1751 0.7131; neighbours 6 O at 1.91–2.02 Å
Sb ×1 at 0.1646 0.8291 0.2150; neighbours 6 O at 1.93–2.01 Å
Sb ×1 at 0.1647 0.3344 0.2160; neighbours 6 O at 1.94–2.01 Å
Sb ×1 at 0.3466 0.1763 0.7154; neighbours 6 O at 1.95–2.03 Å
O ×1 at 0.1793 0.8559 0.5955; neighbours 1 Li at 1.95 Å, 1 Fe at 1.96 Å, 1 Sb at 2.00 Å, 1 Co at 2.10 Å
O ×1 at 0.0207 0.5141 0.3342; neighbours 2 Sb at 2.01 Å, 1 Li at 2.04 Å, 1 Fe at 2.38 Å
O ×1 at 0.3104 0.6509 0.0999; neighbours 2 Sb at 1.99 Å, 1 Li at 2.08 Å, 1 Co at 2.09 Å
O ×1 at 0.0081 0.0061 0.3192; neighbours 1 Li at 1.77 Å, 2 Sb at 1.98 Å, 1 Co at 2.05 Å
O ×1 at 0.0136 0.0220 0.8078; neighbours 1 Li at 1.73 Å, 2 Co at 1.91–2.05 Å, 1 Sb at 1.95 Å
O ×1 at 0.1647 0.3298 0.6019; neighbours 1 Li at 1.95 Å, 1 Co at 2.02 Å, 1 Sb at 2.03 Å, 1 Fe at 2.08 Å
O ×1 at 0.4639 0.9592 0.3388; neighbours 1 Sb at 1.93 Å, 1 Li at 1.97 Å, 1 Co at 2.05 Å, 1 Fe at 2.17 Å
O ×1 at 0.4637 0.5030 0.3411; neighbours 1 Sb at 1.94 Å, 1 Li at 1.98 Å, 1 Co at 2.09 Å, 1 Fe at 2.19 Å
O ×1 at 0.3067 0.1493 0.1014; neighbours 2 Sb at 2.00 Å, 1 Li at 2.13 Å, 1 Fe at 2.46 Å
O ×1 at 0.6753 0.8527 0.6001; neighbours 1 Li at 1.84 Å, 1 Fe at 1.86 Å, 2 Co at 1.98–2.09 Å
O ×1 at 0.5178 0.4721 0.8479; neighbours 1 Li at 1.92 Å, 1 Sb at 1.98 Å, 1 Fe at 2.02 Å, 1 Co at 2.15 Å
O ×1 at 0.5375 0.0402 0.8346; neighbours 1 Co at 1.96 Å, 1 Sb at 2.03 Å, 1 Li at 2.03 Å, 1 Fe at 2.09 Å
O ×1 at 0.6644 0.3196 0.6063; neighbours 2 Co at 1.92–2.05 Å, 1 Li at 1.94 Å, 1 Sb at 1.97 Å
O ×1 at 0.8490 0.6774 0.0977; neighbours 1 Li at 1.93 Å, 1 Sb at 1.96 Å, 1 Fe at 2.04 Å, 1 Co at 2.09 Å
O ×1 at 0.9764 0.4704 0.8358; neighbours 1 Fe at 1.90 Å, 2 Co at 1.91–2.09 Å, 1 Li at 1.93 Å
O ×1 at 0.8445 0.1696 0.1023; neighbours 1 Li at 1.90 Å, 1 Sb at 1.96 Å, 1 Fe at 2.03 Å, 1 Co at 2.11 Å
Volume 294.3 Å³ per formula unit, formation energy -4671 kJ/mol

### Li4Co3Fe2Te3O16
Space group P1 (No. 1), 28 atoms in the conventional cell
Cell: a = 6.109 Å, b = 6.109 Å, c = 9.593 Å, α = 88.85 °, β = 87.82 °, γ = 60.16 °
Li ×1 at 0.3267 0.3276 0.1160; neighbours 4 O at 1.91–2.09 Å
Li ×1 at 0.9569 0.0396 0.0167; neighbours 4 O at 1.77–2.14 Å
Li ×1 at 0.9766 0.0105 0.4951; neighbours 4 O at 1.80–2.04 Å
Li ×1 at 0.6583 0.6654 0.5951; neighbours 4 O at 1.93–2.10 Å
Fe ×1 at 0.3535 0.3025 0.4860; neighbours 6 O at 1.83–2.51 Å
Fe ×1 at 0.7192 0.6690 0.0298; neighbours 5 O at 1.87–2.22 Å
Co ×1 at 0.6617 0.1670 0.7912; neighbours 6 O at 1.98–2.19 Å
Co ×1 at 0.8390 0.3286 0.2860; neighbours 6 O at 2.04–2.20 Å
Co ×1 at 0.8369 0.8195 0.2907; neighbours 6 O at 2.05–2.19 Å
Te ×1 at 0.1632 0.1871 0.7773; neighbours 6 O at 1.91–1.99 Å
Te ×1 at 0.1781 0.6772 0.7817; neighbours 5 O at 1.90–2.39 Å
Te ×1 at 0.3469 0.8148 0.2848; neighbours 6 O at 1.90–1.97 Å
O ×1 at 0.1910 0.1215 0.4001; neighbours 1 Li at 1.94 Å, 1 Te at 1.97 Å, 1 Fe at 2.02 Å, 1 Co at 2.20 Å
O ×1 at 0.0380 0.4455 0.6382; neighbours 1 Te at 1.91 Å, 1 Li at 2.08 Å, 1 Fe at 2.18 Å
O ×1 at 0.3186 0.3114 0.8987; neighbours 2 Te at 1.92–2.25 Å, 1 Co at 2.07 Å, 1 Li at 2.09 Å
O ×1 at 0.0145 0.0190 0.6797; neighbours 1 Li at 1.80 Å, 2 Te at 1.95–2.06 Å, 1 Co at 2.13 Å
O ×1 at 0.0320 0.9772 0.1949; neighbours 1 Li at 1.77 Å, 1 Te at 1.90 Å, 2 Co at 2.05 Å
O ×1 at 0.1882 0.6637 0.4046; neighbours 1 Te at 1.97 Å, 1 Li at 2.04 Å, 1 Fe at 2.07 Å, 1 Co at 2.19 Å
O ×1 at 0.4680 0.0404 0.6646; neighbours 1 Te at 1.91 Å, 1 Li at 2.10 Å, 1 Co at 2.13 Å, 1 Fe at 2.20 Å
O ×1 at 0.4798 0.4995 0.6706; neighbours 1 Te at 1.90 Å, 1 Li at 1.94 Å, 1 Co at 2.11 Å, 1 Fe at 2.51 Å
O ×1 at 0.2966 0.8722 0.8904; neighbours 2 Te at 1.99 Å, 1 Li at 2.14 Å
O ×1 at 0.6714 0.1541 0.4056; neighbours 1 Fe at 1.83 Å, 1 Li at 1.86 Å, 2 Co at 2.09–2.11 Å
O ×1 at 0.5058 0.5334 0.1568; neighbours 1 Te at 1.93 Å, 1 Li at 2.09 Å, 1 Fe at 2.19 Å, 1 Co at 2.20 Å
O ×1 at 0.5016 0.9598 0.1661; neighbours 1 Te at 1.92 Å, 1 Li at 2.01 Å, 1 Fe at 2.06 Å, 1 Co at 2.18 Å
O ×1 at 0.6430 0.6651 0.3942; neighbours 1 Te at 1.92 Å, 1 Li at 1.93 Å, 2 Co at 2.07 Å
O ×1 at 0.8603 0.3346 0.8917; neighbours 1 Te at 1.91 Å, 1 Li at 1.99 Å, 1 Co at 2.19 Å, 1 Fe at 2.22 Å
O ×1 at 0.9722 0.5123 0.1603; neighbours 1 Fe at 1.87 Å, 1 Li at 1.91 Å, 2 Co at 2.04–2.06 Å
O ×1 at 0.8020 0.8815 0.9252; neighbours 1 Fe at 1.87 Å, 1 Li at 1.90 Å, 1 Co at 1.98 Å, 1 Te at 2.39 Å
Volume 310.3 Å³ per formula unit, formation energy -4047 kJ/mol

### Li4CoFe4Ti4O18
Space group Pbam (No. 55), 62 atoms in the conventional cell
Cell: a = 9.105 Å, b = 24.516 Å, c = 2.889 Å
Li ×4 at 0.7083 0.9881 0.5000; neighbours 5 O at 2.04–2.16 Å
Li ×4 at 0.6735 0.1847 0.5000; neighbours 4 O at 2.11–2.21 Å
Ti ×4 at 0.4896 0.0958 0.5000; neighbours 6 O at 1.86–2.05 Å, 2 Ti at 2.89 Å
Ti ×4 at 0.6813 0.8130 0.0000; neighbours 6 O at 1.90–2.07 Å, 2 Ti at 2.89 Å
Fe ×4 at 0.4747 0.3056 0.5000; neighbours 5 O at 1.90–1.99 Å
Fe ×4 at 0.6586 0.5842 0.0000; neighbours 6 O at 1.94–2.05 Å
Co ×2 at 0.5000 0.5000 0.5000; neighbours 6 O at 1.88–1.91 Å
O ×4 at 0.4820 0.4238 0.5000; neighbours 1 Co at 1.88 Å, 2 Fe at 1.94 Å
O ×4 at 0.5764 0.9471 0.0000; neighbours 2 Ti at 1.89 Å, 2 Li at 2.13 Å
O ×4 at 0.5273 0.1536 0.0000; neighbours 3 Ti at 2.05–2.07 Å, 2 Li at 2.11 Å
O ×4 at 0.6509 0.6642 0.0000; neighbours 3 Fe at 1.96–1.99 Å, 2 Li at 2.21 Å
O ×4 at 0.6264 0.7624 0.5000; neighbours 1 Fe at 1.90 Å, 2 Ti at 1.97 Å
O ×4 at 0.6369 0.5008 0.0000; neighbours 2 Co at 1.91 Å, 2 Li at 2.04 Å, 1 Fe at 2.05 Å
O ×4 at 0.6164 0.2927 0.0000; neighbours 1 Ti at 1.91 Å, 2 Fe at 1.96 Å
O ×4 at 0.7056 0.8625 0.5000; neighbours 3 Ti at 1.90–2.05 Å
O ×4 at 0.6871 0.0759 0.5000; neighbours 1 Ti at 1.86 Å, 2 Fe at 2.02 Å, 1 Li at 2.16 Å
Volume 322.4 Å³ per formula unit, formation energy -6917 kJ/mol